NaZZrP2SO12 (Cc), Z = Al, Ga and In (computed, machine-learned potential, ±0.03 eV per atom)

NaAlZrP2SO12: a 14.829 Å; b 8.539 Å; c 8.967 Å; β 125.1 °; volume per formula unit 232.3 Å³; Z–O distance 1.82 Å; formation energy -48.68 eV per formula unit. NaGaZrP2SO12: a 14.915 Å; b 8.615 Å; c 9.001 Å; β 125.0 °; volume per formula unit 236.8 Å³; Z–O distance 1.87 Å; formation energy -45.50 eV per formula unit. NaInZrP2SO12: a 15.235 Å; b 8.773 Å; c 9.096 Å; β 124.6 °; volume per formula unit 250.3 Å³; Z–O distance 2.03 Å; formation energy -44.98 eV per formula unit.